# Relaxed crystal structures (computed, ±3 kJ/mol per atom)

### EuO3
Space group P2_1 (No. 4), 8 atoms in the conventional cell
Cell: a = 4.154 Å, b = 4.268 Å, c = 5.759 Å, β = 91.30 °
Eu ×2 at 0.2616 0.8273 0.6736; neighbours 9 O at 2.31–3.30 Å
O ×2 at 0.0961 0.5698 0.0313; neighbours 1 O at 1.33 Å, 3 Eu at 2.45–3.30 Å
O ×2 at 0.6253 0.2087 0.9157; neighbours 1 O at 1.33 Å, 2 Eu at 2.45–2.60 Å
O ×2 at 0.2428 0.3219 0.5018; neighbours 4 Eu at 2.31–2.37 Å
Volume 51.0 Å³ per formula unit, formation energy -774 kJ/mol

### EuO3
Space group C2/m (No. 12), 16 atoms in the conventional cell
Cell: a = 12.245 Å, b = 4.111 Å, c = 4.119 Å, β = 90.42 °
Eu ×4 at 0.3379 0.0000 0.2558; neighbours 10 O at 2.25–2.75 Å
O ×8 at 0.4601 0.8358 0.7226; neighbours 1 O at 1.35 Å, 3 Eu at 2.52–2.75 Å
O ×4 at 0.2371 0.0000 0.7515; neighbours 4 Eu at 2.25–2.41 Å
Volume 51.8 Å³ per formula unit, formation energy -779 kJ/mol

* * *

Eu2O3
Space group Ia-3 (No. 206), 80 atoms in the conventional cell
Cell: a = 10.805 Å
Eu ×8 at 0.5000 0.0000 0.5000; neighbours 6 O at 2.33 Å
Eu ×24 at 0.7500 0.2803 0.5000; neighbours 6 O at 2.29–2.38 Å
O ×48 at 0.0998 0.3601 0.1297; neighbours 4 Eu at 2.29–2.38 Å
Volume 78.8 Å³ per formula unit, formation energy -1667 kJ/mol

EuO2
Space group I4/mmm (No. 139), 6 atoms in the conventional cell
Cell: a = 4.135 Å, c = 4.727 Å
Eu ×2 at 0.5000 0.5000 0.5000; neighbours 8 O at 2.38 Å
O ×4 at 0.5000 0.0000 0.7500; neighbours 4 Eu at 2.38 Å
Volume 40.4 Å³ per formula unit, formation energy -768 kJ/mol

EuO3
Space group P-1 (No. 2), 8 atoms in the conventional cell
Cell: a = 3.455 Å, b = 6.502 Å, c = 6.545 Å, α = 60.87 °, β = 76.29 °, γ = 77.25 °
Eu ×2 at 0.2900 0.3310 0.3273; neighbours 9 O at 2.32–2.50 Å
O ×2 at 0.0831 0.6143 0.9589; neighbours 1 O at 1.51 Å, 3 Eu at 2.36–2.47 Å
O ×2 at 0.3620 0.4362 0.6137; neighbours 1 O at 1.51 Å, 3 Eu at 2.34–2.48 Å
O ×2 at 0.1660 0.9407 0.4406; neighbours 1 O at 1.51 Å, 3 Eu at 2.32–2.50 Å
Volume 61.9 Å³ per formula unit, formation energy -767 kJ/mol

EuO
Space group Fm-3m (No. 225), 8 atoms in the conventional cell
Cell: a = 5.090 Å
Eu ×4 at 0.5000 0.0000 0.0000; neighbours 6 O at 2.54 Å
O ×4 at 0.0000 0.0000 0.0000; neighbours 6 Eu at 2.54 Å
Volume 33.0 Å³ per formula unit, formation energy -596 kJ/mol